# Relaxed crystal structures (calculated, from a machine-learned potential, ±1.2 kcal/mol per atom)

### HoH12C2O4F
Space group P-1 (No. 2), 40 atoms in the conventional cell
Cell: a = 7.620 Å, b = 8.178 Å, c = 8.361 Å, α = 93.21 °, β = 113.32 °, γ = 113.85 °
Ho ×2 at 0.2460 0.0860 0.9042; neighbours 2 F at 2.20 Å, 4 O at 2.29–2.33 Å, 4 H at 2.60–2.77 Å
H ×2 at 0.1607 0.6498 0.1256; neighbours 1 H at 0.74 Å
H ×2 at 0.3369 0.0563 0.2491; neighbours 1 Ho at 2.74 Å
H ×2 at 0.9022 0.3120 0.8518; neighbours 1 H at 0.74 Å
H ×2 at 0.5593 0.9357 0.7446; neighbours 1 Ho at 2.77 Å
H ×2 at 0.7960 0.4462 0.3048; neighbours 1 H at 0.74 Å
H ×2 at 0.6978 0.6766 0.5647; neighbours 1 H at 0.74 Å
H ×2 at 0.0508 0.7266 0.7950; neighbours 1 Ho at 2.60 Å
H ×2 at 0.0033 0.2699 0.1481; neighbours 1 Ho at 2.65 Å
H ×2 at 0.3117 0.6283 0.4673; neighbours 1 H at 0.74 Å
H ×2 at 0.2695 0.6952 0.4697; neighbours 1 H at 0.74 Å
H ×2 at 0.8714 0.5199 0.2816; neighbours 1 H at 0.74 Å
H ×2 at 0.6442 0.6772 0.4687; neighbours 1 H at 0.74 Å
C ×2 at 0.4550 0.5085 0.0661; neighbours 2 O at 1.25 Å, 1 C at 1.54 Å
C ×2 at 0.0601 0.9471 0.4890; neighbours 2 O at 1.25 Å, 1 C at 1.54 Å
O ×2 at 0.3333 0.3596 0.0826; neighbours 1 C at 1.25 Å, 1 Ho at 2.30 Å
O ×2 at 0.1902 0.9353 0.6310; neighbours 1 C at 1.25 Å, 1 Ho at 2.33 Å
O ×2 at 0.4882 0.3307 0.8558; neighbours 1 C at 1.25 Å, 1 Ho at 2.30 Å
O ×2 at 0.9843 0.1167 0.6697; neighbours 1 C at 1.25 Å, 1 Ho at 2.29 Å
F ×1 at 0.0000 0.0000 0.0000; neighbours 2 Ho at 2.20 Å
F ×1 at 0.5000 0.0000 0.0000; neighbours 2 Ho at 2.20 Å
Volume 211.4 Å³ per formula unit, formation energy -427 kcal/mol

---

### CH6F2IN3O2
Space group P-1 (No. 2), 60 atoms in the conventional cell
Cell: a = 6.563 Å, b = 10.169 Å, c = 10.239 Å, α = 104.96 °, β = 91.65 °, γ = 107.63 °
H ×2 at 0.9762 0.6940 0.0266; neighbours 1 N at 1.01 Å
H ×2 at 0.8130 0.5313 0.0465; neighbours 1 N at 1.01 Å
H ×2 at 0.7015 0.5110 0.7564; neighbours 1 N at 1.01 Å
H ×2 at 0.5550 0.3794 0.8275; neighbours 1 N at 1.01 Å
H ×2 at 0.1677 0.8758 0.2178; neighbours 1 N at 1.01 Å
H ×2 at 0.1384 0.8483 0.3781; neighbours 1 N at 1.01 Å
H ×2 at 0.8120 0.4869 0.2539; neighbours 1 N at 1.01 Å
H ×2 at 0.3205 0.1330 0.5066; neighbours 1 N at 1.01 Å
H ×2 at 0.6981 0.4674 0.5264; neighbours 1 N at 1.01 Å
H ×2 at 0.3438 0.1549 0.6816; neighbours 1 N at 1.01 Å
H ×2 at 0.5349 0.3032 0.4168; neighbours 1 N at 1.01 Å
H ×2 at 0.9436 0.6230 0.3993; neighbours 1 N at 1.01 Å
C ×2 at 0.9813 0.6759 0.2196; neighbours 3 N at 1.33 Å
C ×2 at 0.5249 0.3241 0.6191; neighbours 3 N at 1.33 Å
I ×2 at 0.9997 0.1862 0.2920; neighbours 2 O at 1.77 Å, 2 F at 1.98–2.03 Å
I ×2 at 0.4834 0.1876 0.0358; neighbours 2 O at 1.77 Å, 2 F at 2.00–2.03 Å
N ×2 at 0.9283 0.6277 0.0858; neighbours 2 H at 1.01 Å, 1 C at 1.33 Å
N ×2 at 0.1108 0.8092 0.2758; neighbours 2 H at 1.01 Å, 1 C at 1.33 Å
N ×2 at 0.9066 0.5893 0.2968; neighbours 2 H at 1.01 Å, 1 C at 1.33 Å
N ×2 at 0.3903 0.1920 0.6013; neighbours 2 H at 1.01 Å, 1 C at 1.33 Å
N ×2 at 0.5965 0.4116 0.7434; neighbours 2 H at 1.01 Å, 1 C at 1.33 Å
N ×2 at 0.5886 0.3688 0.5117; neighbours 2 H at 1.01 Å, 1 C at 1.33 Å
O ×2 at 0.0748 0.3573 0.4129; neighbours 1 I at 1.77 Å
O ×2 at 0.2226 0.1248 0.3068; neighbours 1 I at 1.77 Å
O ×2 at 0.5651 0.3587 0.0053; neighbours 1 I at 1.77 Å
O ×2 at 0.6876 0.1139 0.9755; neighbours 1 I at 1.78 Å
F ×2 at 0.8613 0.0974 0.4316; neighbours 1 I at 1.98 Å
F ×2 at 0.1392 0.2842 0.1530; neighbours 1 I at 2.03 Å
F ×2 at 0.3058 0.1045 0.8538; neighbours 1 I at 2.00 Å
F ×2 at 0.6562 0.2805 0.2221; neighbours 1 I at 2.03 Å
Volume 156.2 Å³ per formula unit, formation energy -209 kcal/mol

---

### K2Mo2H12C4NO3F9
Space group Aem2 (No. 39), 132 atoms in the conventional cell
Cell: a = 6.091 Å, b = 20.621 Å, c = 12.167 Å
K ×4 at 0.0815 0.2500 0.4975; neighbours 10 F at 2.77–3.19 Å, 2 O at 3.06–3.10 Å
K ×4 at 0.5023 0.2500 0.7485; neighbours 10 F at 2.66–3.12 Å, 2 O at 3.05 Å
Mo ×8 at 0.5819 0.3538 0.4983; neighbours 1 O at 1.67 Å, 5 F at 1.94–2.15 Å
H ×8 at 0.2403 0.0138 0.6244; neighbours 1 C at 1.09 Å
H ×8 at 0.2353 0.0740 0.7306; neighbours 1 C at 1.09 Å
H ×8 at 0.0285 0.0741 0.6289; neighbours 1 C at 1.09 Å
H ×8 at 0.2415 0.9901 0.8702; neighbours 1 C at 1.09 Å
H ×8 at 0.2489 0.9301 0.7637; neighbours 1 C at 1.09 Å
H ×8 at 0.0416 0.9263 0.8649; neighbours 1 C at 1.09 Å
C ×8 at 0.1369 0.0434 0.6771; neighbours 3 H at 1.09 Å, 1 N at 1.49 Å
C ×8 at 0.1443 0.9589 0.8170; neighbours 3 H at 1.09 Å, 1 N at 1.49 Å
N ×4 at 0.0000 0.0000 0.7470; neighbours 4 C at 1.49 Å
O ×8 at 0.6040 0.4345 0.5015; neighbours 1 Mo at 1.67 Å
O ×4 at 0.0023 0.2500 0.7494; neighbours 4 K at 3.05–3.10 Å
F ×8 at 0.8004 0.3338 0.3865; neighbours 1 Mo at 1.95 Å, 2 K at 2.78–3.03 Å
F ×8 at 0.7964 0.3307 0.6103; neighbours 1 Mo at 1.95 Å, 2 K at 2.77–2.97 Å
F ×8 at 0.3535 0.3383 0.6069; neighbours 1 Mo at 1.94 Å, 2 K at 2.66–2.80 Å
F ×8 at 0.3565 0.3410 0.3874; neighbours 1 Mo at 1.94 Å, 2 K at 2.67–2.85 Å
F ×4 at 0.5583 0.2500 0.4935; neighbours 2 Mo at 2.15 Å, 4 K at 2.90–3.19 Å
Volume 382.1 Å³ per formula unit, formation energy -969 kcal/mol

---

### K2H3CO4F
Space group P2_1/m (No. 11), 22 atoms in the conventional cell
Cell: a = 5.405 Å, b = 7.093 Å, c = 7.419 Å, β = 105.47 °
K ×4 at 0.7920 0.9966 0.2345; neighbours 2 F at 2.66–2.71 Å, 5 O at 2.73–2.92 Å
H ×2 at 0.2842 0.2500 0.3530; neighbours 1 O at 0.98 Å
H ×2 at 0.2866 0.2500 0.1438; neighbours 1 O at 0.97 Å
H ×2 at 0.6927 0.2500 0.8894; neighbours 1 O at 1.00 Å
C ×2 at 0.6923 0.2500 0.6287; neighbours 3 O at 1.25–1.36 Å
O ×2 at 0.1719 0.2500 0.2252; neighbours 2 H at 0.97 Å, 2 K at 2.74 Å
O ×2 at 0.4519 0.2500 0.5874; neighbours 1 C at 1.25 Å, 2 K at 2.73 Å
O ×2 at 0.8336 0.2500 0.5197; neighbours 1 C at 1.25 Å, 4 K at 2.74–2.92 Å
O ×2 at 0.8202 0.2500 0.8137; neighbours 1 H at 1.00 Å, 1 C at 1.36 Å, 2 K at 2.82 Å
F ×2 at 0.4981 0.7500 0.9893; neighbours 4 K at 2.66–2.71 Å
Volume 137.1 Å³ per formula unit, formation energy -451 kcal/mol

---

### KH4C6O3F5
Space group C2/c (No. 15), 76 atoms in the conventional cell
Cell: a = 9.277 Å, b = 18.215 Å, c = 6.824 Å, β = 132.73 °
K ×4 at 0.5000 0.9320 0.2500; neighbours 4 O at 2.69–2.74 Å, 4 F at 2.84–3.07 Å
H ×8 at 0.1651 0.9636 0.5869; neighbours 1 O at 0.97 Å
H ×8 at 0.1634 0.9774 0.2476; neighbours 1 O at 0.98 Å
C ×8 at 0.0670 0.7353 0.1506; neighbours 1 F at 1.34 Å, 2 C at 1.38 Å
C ×8 at 0.0680 0.8112 0.1529; neighbours 1 F at 1.34 Å, 2 C at 1.38–1.41 Å
C ×4 at 0.0000 0.6966 0.2500; neighbours 1 F at 1.34 Å, 2 C at 1.38 Å
C ×4 at 0.0000 0.8530 0.2500; neighbours 1 O at 1.30 Å, 2 C at 1.41 Å
O ×4 at 0.0000 0.9246 0.2500; neighbours 1 C at 1.30 Å
O ×8 at 0.2492 0.5102 0.2438; neighbours 2 H at 0.97 Å, 2 K at 2.69–2.74 Å
F ×8 at 0.1331 0.6988 0.0549; neighbours 1 C at 1.34 Å, 1 K at 2.84 Å
F ×8 at 0.1397 0.8465 0.0623; neighbours 1 C at 1.34 Å, 1 K at 3.07 Å
F ×4 at 0.0000 0.6231 0.2500; neighbours 1 C at 1.34 Å
Volume 211.8 Å³ per formula unit, formation energy -462 kcal/mol

---

### K2H2C3S2O7F6
Space group P2_1/c (No. 14), 88 atoms in the conventional cell
Cell: a = 5.933 Å, b = 10.841 Å, c = 17.632 Å, β = 100.22 °
K ×4 at 0.6313 0.0920 0.8490; neighbours 6 O at 2.68–2.81 Å, 2 F at 2.73–2.90 Å
K ×4 at 0.7996 0.3180 0.6191; neighbours 8 O at 2.77–3.39 Å, 1 F at 2.77 Å
H ×4 at 0.4729 0.3064 0.7269; neighbours 1 O at 0.96 Å
H ×4 at 0.3511 0.1896 0.6923; neighbours 1 O at 0.97 Å
C ×4 at 0.0045 0.8811 0.6420; neighbours 2 F at 1.34 Å, 1 C at 1.54 Å, 1 S at 1.84 Å
C ×4 at 0.7056 0.8055 0.5219; neighbours 2 F at 1.34–1.36 Å, 1 C at 1.55 Å, 1 S at 1.84 Å
C ×4 at 0.7526 0.8737 0.6006; neighbours 2 F at 1.34 Å, 2 C at 1.54 Å
S ×4 at 0.0638 0.9950 0.7206; neighbours 3 O at 1.44 Å, 1 C at 1.84 Å
S ×4 at 0.8085 0.6466 0.5136; neighbours 3 O at 1.44 Å, 1 C at 1.84 Å
O ×4 at 0.8961 0.9660 0.7681; neighbours 1 S at 1.44 Å, 2 K at 2.68–2.92 Å
O ×4 at 0.0416 0.1140 0.6835; neighbours 1 S at 1.44 Å, 1 K at 2.77 Å
O ×4 at 0.2959 0.9636 0.7559; neighbours 1 S at 1.45 Å, 2 K at 2.73–2.85 Å
O ×4 at 0.0542 0.6587 0.5216; neighbours 1 S at 1.45 Å, 2 K at 2.77 Å
O ×4 at 0.7316 0.5797 0.5750; neighbours 1 S at 1.44 Å, 2 K at 2.73–2.95 Å
O ×4 at 0.6952 0.6158 0.4365; neighbours 1 S at 1.45 Å, 3 K at 2.72–3.39 Å
O ×4 at 0.5012 0.2236 0.7112; neighbours 2 H at 0.96 Å, 2 K at 2.80 Å
F ×4 at 0.0613 0.7695 0.6738; neighbours 1 C at 1.35 Å, 1 K at 2.73 Å
F ×4 at 0.1400 0.9053 0.5908; neighbours 1 C at 1.34 Å
F ×4 at 0.6299 0.8171 0.6477; neighbours 1 C at 1.35 Å, 1 K at 2.90 Å
F ×4 at 0.6706 0.9884 0.5872; neighbours 1 C at 1.34 Å
F ×4 at 0.4740 0.8015 0.5026; neighbours 1 C at 1.36 Å, 1 K at 2.77 Å
F ×4 at 0.7848 0.8746 0.4695; neighbours 1 C at 1.34 Å
Volume 279.0 Å³ per formula unit, formation energy -801 kcal/mol